# Relaxed crystal structures (computed, machine-learned potential, ±0.05 eV/atom)

### Na3AlN2
Space group P2_1/c (No. 14), 24 atoms in the conventional cell
Cell: a = 6.495 Å, b = 8.284 Å, c = 8.515 Å, β = 118.69 °
Na ×4; neighbours 2 N at 2.32 Å
Na ×4; neighbours 4 N at 2.42–2.64 Å
Na ×4; neighbours 4 N at 2.44–2.66 Å
Al ×4; neighbours 2 N at 1.74 Å
N ×4; neighbours 1 Al at 1.74 Å, 5 Na at 2.34–2.61 Å
N ×4; neighbours 1 Al at 1.74 Å, 5 Na at 2.32–2.66 Å
Volume 100.5 Å³ per formula unit, formation energy -0.154 eV/atom

### Na3AlP3NO9
Space group P2_13 (No. 198), 68 atoms in the conventional cell
Cell: a = 9.245 Å
Na ×4; neighbours 9 O at 2.36–3.01 Å
Na ×4; neighbours 6 O at 2.48–2.58 Å, 1 N at 2.92 Å
Na ×4; neighbours 6 O at 2.31–2.42 Å
Al ×4; neighbours 6 O at 1.89 Å
P ×12; neighbours 3 O at 1.50–1.53 Å, 1 N at 1.71 Å
N ×4; neighbours 3 P at 1.71 Å, 1 Na at 2.92 Å
O ×12; neighbours 1 P at 1.52 Å, 1 Al at 1.89 Å, 2 Na at 2.42–3.01 Å
O ×12; neighbours 1 P at 1.50 Å, 3 Na at 2.31–2.48 Å
O ×12; neighbours 1 P at 1.53 Å, 1 Al at 1.89 Å, 2 Na at 2.58–2.83 Å
Volume 197.5 Å³ per formula unit, formation energy -2.557 eV/atom

### Na4Al3Si3NO13
Space group P1 (No. 1), 48 atoms in the conventional cell
Cell: a = 8.797 Å, b = 8.831 Å, c = 9.103 Å, α = 90.68 °, β = 90.53 °, γ = 90.15 °
Na ×1; neighbours 4 O at 2.30–2.52 Å
Na ×1; neighbours 4 O at 2.39–2.45 Å
Na ×1; neighbours 4 O at 2.30–2.60 Å
Na ×1; neighbours 5 O at 2.38–3.03 Å
Na ×1; neighbours 6 O at 2.37–3.03 Å
Na ×1; neighbours 5 O at 2.31–2.62 Å
Na ×1; neighbours 5 O at 2.30–2.53 Å
Na ×1; neighbours 5 O at 2.37–2.45 Å
Al ×1; neighbours 4 O at 1.72–1.75 Å
Al ×1; neighbours 4 O at 1.72–1.75 Å
Al ×1; neighbours 4 O at 1.72–1.75 Å
Al ×1; neighbours 4 O at 1.72–1.75 Å
Al ×1; neighbours 4 O at 1.72–1.75 Å
Al ×1; neighbours 4 O at 1.72–1.75 Å
Si ×1; neighbours 4 O at 1.61–1.63 Å
Si ×1; neighbours 4 O at 1.61–1.63 Å
Si ×1; neighbours 4 O at 1.61–1.63 Å
Si ×1; neighbours 4 O at 1.60–1.63 Å
Si ×1; neighbours 4 O at 1.60–1.63 Å
Si ×1; neighbours 4 O at 1.61–1.63 Å
N ×1; neighbours 1 O at 1.26 Å
N ×1; neighbours 1 O at 1.26 Å
O ×1; neighbours 1 Si at 1.62 Å, 1 Al at 1.74 Å, 1 Na at 2.30 Å
O ×1; neighbours 1 Si at 1.61 Å, 1 Al at 1.73 Å, 1 Na at 2.45 Å
O ×1; neighbours 1 Si at 1.61 Å, 1 Al at 1.73 Å, 1 Na at 2.45 Å
O ×1; neighbours 1 Si at 1.62 Å, 1 Al at 1.74 Å, 1 Na at 2.30 Å
O ×1; neighbours 1 Si at 1.62 Å, 1 Al at 1.75 Å, 1 Na at 2.30 Å
O ×1; neighbours 1 Si at 1.61 Å, 1 Al at 1.72 Å, 1 Na at 2.44 Å
O ×1; neighbours 1 Si at 1.63 Å, 1 Al at 1.75 Å, 2 Na at 2.38–2.60 Å
O ×1; neighbours 1 Si at 1.61 Å, 1 Al at 1.72 Å, 1 Na at 2.42 Å
O ×1; neighbours 1 Si at 1.60 Å, 1 Al at 1.72 Å, 1 Na at 2.32 Å
O ×1; neighbours 1 Si at 1.63 Å, 1 Al at 1.75 Å, 2 Na at 2.45–2.63 Å
O ×1; neighbours 1 Si at 1.61 Å, 1 Al at 1.72 Å, 1 Na at 2.38 Å
O ×1; neighbours 1 Si at 1.63 Å, 1 Al at 1.75 Å, 2 Na at 2.43–2.47 Å
O ×1; neighbours 1 Si at 1.62 Å, 1 Al at 1.73 Å, 2 Na at 2.53–2.56 Å
O ×1; neighbours 1 Si at 1.61 Å, 1 Al at 1.74 Å, 2 Na at 2.39–3.03 Å
O ×1; neighbours 1 Si at 1.61 Å, 1 Al at 1.74 Å, 2 Na at 2.39–3.03 Å
O ×1; neighbours 1 Si at 1.62 Å, 1 Al at 1.73 Å, 2 Na at 2.52–2.56 Å
O ×1; neighbours 1 N at 1.26 Å, 2 Na at 2.32–2.37 Å
O ×1; neighbours 1 Si at 1.63 Å, 1 Al at 1.75 Å, 2 Na at 2.43–2.48 Å
O ×1; neighbours 1 Si at 1.61 Å, 1 Al at 1.72 Å, 1 Na at 2.37 Å
O ×1; neighbours 1 Si at 1.63 Å, 1 Al at 1.75 Å, 2 Na at 2.44–2.61 Å
O ×1; neighbours 1 Si at 1.60 Å, 1 Al at 1.72 Å, 1 Na at 2.33 Å
O ×1; neighbours 1 Si at 1.61 Å, 1 Al at 1.72 Å, 1 Na at 2.42 Å
O ×1; neighbours 1 Si at 1.63 Å, 1 Al at 1.75 Å, 2 Na at 2.38–2.62 Å
O ×1; neighbours 1 Si at 1.61 Å, 1 Al at 1.72 Å, 1 Na at 2.43 Å
O ×1; neighbours 1 Si at 1.62 Å, 1 Al at 1.75 Å, 1 Na at 2.31 Å
O ×1; neighbours 1 N at 1.26 Å, 2 Na at 2.33–2.37 Å
Volume 353.6 Å³ per formula unit, formation energy -2.773 eV/atom

### Na4Al3Si3NO15
Space group P1 (No. 1), 52 atoms in the conventional cell
Cell: a = 9.012 Å, b = 9.027 Å, c = 9.042 Å, α = 90.53 °, β = 90.55 °, γ = 90.45 °
Na ×1; neighbours 8 O at 2.34–3.02 Å
Na ×1; neighbours 6 O at 2.28–2.97 Å
Na ×1; neighbours 6 O at 2.38–2.92 Å
Na ×1; neighbours 6 O at 2.29–3.03 Å
Na ×1; neighbours 6 O at 2.41–2.75 Å
Na ×1; neighbours 5 O at 2.35–2.59 Å
Na ×1; neighbours 7 O at 2.28–2.67 Å
Na ×1; neighbours 8 O at 2.34–3.04 Å
Al ×1; neighbours 5 O at 1.74–1.93 Å
Al ×1; neighbours 4 O at 1.71–1.85 Å
Al ×1; neighbours 4 O at 1.73 Å
Al ×1; neighbours 4 O at 1.73 Å
Al ×1; neighbours 4 O at 1.73 Å
Al ×1; neighbours 4 O at 1.73 Å
Si ×1; neighbours 4 O at 1.61–1.63 Å
Si ×1; neighbours 4 O at 1.61 Å
Si ×1; neighbours 4 O at 1.61 Å
Si ×1; neighbours 4 O at 1.61 Å
Si ×1; neighbours 4 O at 1.61 Å
Si ×1; neighbours 5 O at 1.60–1.84 Å
N ×1; neighbours 4 O at 1.34–1.39 Å
N ×1
O ×1; neighbours 1 Si at 1.61 Å, 1 Al at 1.74 Å, 1 Na at 2.44 Å
O ×1; neighbours 1 Si at 1.63 Å, 1 Al at 1.72 Å, 2 Na at 2.32–3.04 Å
O ×1; neighbours 1 Si at 1.61 Å, 1 Al at 1.75 Å, 1 Na at 2.35 Å
O ×1; neighbours 1 Si at 1.62 Å, 1 Al at 1.71 Å, 2 Na at 2.40–3.03 Å
O ×1; neighbours 1 Si at 1.62 Å, 1 Al at 1.74 Å, 1 Na at 2.31 Å
O ×1; neighbours 1 Si at 1.62 Å, 1 Al at 1.74 Å, 2 Na at 2.43–2.76 Å
O ×1; neighbours 1 Si at 1.62 Å, 1 Al at 1.73 Å, 2 Na at 2.38–3.00 Å
O ×1; neighbours 1 Si at 1.62 Å, 1 Al at 1.74 Å, 2 Na at 2.31–2.97 Å
O ×1; neighbours 1 Si at 1.62 Å, 1 Al at 1.73 Å, 2 Na at 2.45–2.67 Å
O ×1; neighbours 1 Si at 1.62 Å, 1 Al at 1.74 Å, 2 Na at 2.29–3.02 Å
O ×1; neighbours 1 Si at 1.62 Å, 1 Al at 1.73 Å, 1 Na at 2.36 Å
O ×1; neighbours 1 Si at 1.61 Å, 1 Al at 1.74 Å, 1 Na at 2.34 Å
O ×1; neighbours 1 Si at 1.61 Å, 1 Al at 1.73 Å, 1 Na at 2.32 Å
O ×1; neighbours 1 Si at 1.62 Å, 1 Al at 1.74 Å, 2 Na at 2.44–2.94 Å
O ×1; neighbours 1 Si at 1.60 Å, 1 Al at 1.73 Å, 1 Na at 2.41 Å
O ×1; neighbours 1 Si at 1.62 Å, 1 Al at 1.74 Å, 1 Na at 2.38 Å
O ×1; neighbours 1 Si at 1.62 Å, 1 Al at 1.74 Å, 2 Na at 2.42–2.66 Å
O ×1; neighbours 1 Si at 1.63 Å, 1 Al at 1.74 Å, 2 Na at 2.41–2.67 Å
O ×1; neighbours 1 Si at 1.61 Å, 1 Al at 1.73 Å, 1 Na at 2.29 Å
O ×1; neighbours 1 Si at 1.61 Å, 1 Al at 1.74 Å, 1 Na at 2.41 Å
O ×1; neighbours 1 O at 1.54 Å, 1 Si at 1.72 Å, 1 Al at 1.91 Å, 1 Na at 2.61 Å
O ×1; neighbours 1 O at 1.53 Å, 1 Si at 1.84 Å, 1 Al at 1.85 Å, 1 Na at 2.45 Å
O ×1; neighbours 1 O at 1.54 Å, 1 Al at 1.93 Å, 2 Na at 2.28–2.92 Å
O ×1; neighbours 1 O at 1.53 Å, 1 Si at 1.76 Å, 2 Na at 2.55–2.75 Å
O ×1; neighbours 1 N at 1.34 Å, 4 Na at 2.34–2.60 Å
O ×1; neighbours 1 N at 1.35 Å, 4 Na at 2.34–2.54 Å
O ×1; neighbours 1 N at 1.39 Å, 2 Na at 2.66–2.85 Å
O ×1; neighbours 1 N at 1.37 Å, 3 Na at 2.28–2.59 Å
O ×1; neighbours 1 Si at 1.62 Å, 1 Al at 1.77 Å, 2 Na at 2.41–2.74 Å
O ×1; neighbours 1 Si at 1.63 Å, 1 Al at 1.72 Å, 1 Na at 2.35 Å
Volume 367.8 Å³ per formula unit, formation energy -2.476 eV/atom

### AlNb4N3
Space group P6_3/mmc (No. 194), 16 atoms in the conventional cell
Cell: a = 3.056 Å, c = 24.366 Å
Nb ×4; neighbours 6 N at 2.16–2.21 Å
Nb ×4; neighbours 3 N at 2.19 Å
Al ×2
N ×2; neighbours 6 Nb at 2.16 Å
N ×4; neighbours 6 Nb at 2.19–2.21 Å
Volume 98.5 Å³ per formula unit, formation energy -0.913 eV/atom

### Al2Nb3N
Space group P4_132 (No. 213), 24 atoms in the conventional cell
Cell: a = 7.011 Å
Nb ×12; neighbours 2 N at 2.19 Å, 6 Al at 2.88–2.99 Å, 6 Nb at 2.92–2.96 Å
Al ×8; neighbours 3 Al at 2.59 Å, 9 Nb at 2.88–2.99 Å
N ×4; neighbours 6 Nb at 2.19 Å
Volume 86.2 Å³ per formula unit, formation energy -0.734 eV/atom

### AlNb3N4
Space group R-3m (No. 166), 24 atoms in the conventional cell
Cell: a = 3.006 Å, c = 30.878 Å
Nb ×6; neighbours 6 N at 2.17–2.26 Å
Nb ×3; neighbours 6 N at 2.16 Å
Al ×3; neighbours 6 N at 2.06 Å
N ×6; neighbours 6 Nb at 2.16–2.17 Å
N ×6; neighbours 3 Al at 2.06 Å, 3 Nb at 2.26 Å
Volume 80.6 Å³ per formula unit, formation energy -1.082 eV/atom

### Al2Nb3N
Space group P1 (No. 1), 24 atoms in the conventional cell
Cell: a = 7.099 Å, b = 7.176 Å, c = 7.249 Å, α = 91.29 °, β = 91.73 °, γ = 90.07 °
Nb ×1; neighbours 2 N at 2.15–2.33 Å, 6 Nb at 2.85–3.07 Å, 6 Al at 2.89–3.07 Å
Nb ×1; neighbours 1 N at 2.19 Å, 6 Al at 2.84–3.16 Å, 6 Nb at 2.88–3.05 Å
Nb ×1; neighbours 8 Nb at 2.85–3.96 Å, 6 Al at 2.88–3.18 Å
Nb ×1; neighbours 1 N at 2.01 Å, 6 Al at 2.68–3.29 Å, 8 Nb at 2.88–3.96 Å
Nb ×1; neighbours 1 N at 2.00 Å, 5 Al at 2.82–3.15 Å, 7 Nb at 2.94–3.28 Å
Nb ×1; neighbours 1 N at 1.97 Å, 4 Al at 2.70–3.04 Å, 6 Nb at 2.79–3.23 Å
Nb ×1; neighbours 2 N at 2.09–2.35 Å, 6 Al at 2.74–3.14 Å, 4 Nb at 2.83–3.00 Å
Nb ×1; neighbours 2 N at 2.06–2.14 Å, 7 Nb at 2.85–3.14 Å, 4 Al at 2.87–2.95 Å
Nb ×1; neighbours 2 N at 1.99–2.20 Å, 4 Al at 2.77–2.84 Å, 5 Nb at 2.83–3.13 Å
Nb ×1; neighbours 1 N at 2.07 Å, 6 Nb at 2.79–3.17 Å, 6 Al at 2.85–3.12 Å
Nb ×1; neighbours 1 N at 1.99 Å, 6 Al at 2.72–3.17 Å, 5 Nb at 2.94–3.14 Å
Nb ×1; neighbours 1 N at 2.14 Å, 5 Al at 2.77–2.95 Å, 4 Nb at 2.99–3.12 Å
Al ×1; neighbours 1 N at 1.83 Å, 3 Al at 2.61–2.65 Å, 6 Nb at 2.70–3.14 Å
Al ×1; neighbours 1 N at 1.83 Å, 3 Al at 2.58–2.71 Å, 7 Nb at 2.74–3.29 Å
Al ×1; neighbours 3 Al at 2.60–2.65 Å, 9 Nb at 2.87–3.14 Å
Al ×1; neighbours 3 Al at 2.58–2.69 Å, 9 Nb at 2.79–3.08 Å
Al ×1; neighbours 1 N at 1.83 Å, 3 Al at 2.65–2.71 Å, 6 Nb at 2.68–3.16 Å
Al ×1; neighbours 3 Al at 2.60–2.64 Å, 9 Nb at 2.87–3.12 Å
Al ×1; neighbours 3 Al at 2.64–2.69 Å, 9 Nb at 2.82–3.06 Å
Al ×1; neighbours 3 Al at 2.63–2.68 Å, 9 Nb at 2.84–3.08 Å
N ×1; neighbours 1 Al at 1.83 Å, 3 Nb at 1.97–2.09 Å
N ×1; neighbours 1 Al at 1.83 Å, 3 Nb at 1.99–2.15 Å
N ×1; neighbours 1 Al at 1.83 Å, 3 Nb at 2.00–2.07 Å
N ×1; neighbours 6 Nb at 2.14–2.35 Å
Volume 92.3 Å³ per formula unit, formation energy -0.379 eV/atom


# Relaxed crystal structures (±0.03 eV/atom)

Al3NO3
Space group R-3m (No. 166), 42 atoms in the conventional cell
Cell: a = 5.598 Å, c = 13.908 Å
Al ×6; neighbours 1 N at 1.81 Å, 3 O at 1.83 Å
Al ×3; neighbours 6 O at 1.92 Å
Al ×9; neighbours 2 N at 1.90 Å, 4 O at 1.96 Å
N ×6; neighbours 4 Al at 1.81–1.90 Å
O ×18; neighbours 4 Al at 1.83–1.96 Å
Volume 62.9 Å³ per formula unit, formation energy -2.903 eV/atom

---

Al3P8NO36
Space group Cc (No. 9), 192 atoms in the conventional cell
Cell: a = 17.201 Å, b = 9.541 Å, c = 16.124 Å, β = 92.17 °
Al ×4; neighbours 6 O at 1.83–1.97 Å
Al ×4; neighbours 6 O at 1.83–1.94 Å
Al ×4; neighbours 6 O at 1.83–1.94 Å
P ×4; neighbours 4 O at 1.49–1.57 Å
P ×4; neighbours 4 O at 1.50–1.57 Å
P ×4; neighbours 3 O at 1.45–1.48 Å
P ×4; neighbours 3 O at 1.45–1.48 Å
P ×4; neighbours 4 O at 1.50–1.57 Å
P ×4; neighbours 4 O at 1.50–1.57 Å
P ×4; neighbours 3 O at 1.46–1.47 Å
P ×4; neighbours 3 O at 1.47 Å
N ×4
O ×4; neighbours 1 O at 1.20 Å
O ×4; neighbours 1 O at 1.20 Å
O ×4; neighbours 1 P at 1.48 Å, 1 Al at 1.97 Å
O ×4; neighbours 1 P at 1.47 Å, 1 Al at 1.93 Å
O ×4; neighbours 1 P at 1.47 Å, 1 Al at 1.93 Å
O ×4; neighbours 1 P at 1.47 Å, 1 Al at 1.94 Å
O ×4; neighbours 1 O at 1.18 Å
O ×4; neighbours 1 O at 1.17 Å
O ×4; neighbours 1 P at 1.50 Å, 1 Al at 1.83 Å
O ×4; neighbours 1 P at 1.49 Å, 1 Al at 1.83 Å
O ×4; neighbours 1 P at 1.50 Å, 1 Al at 1.84 Å
O ×4; neighbours 1 P at 1.51 Å, 1 Al at 1.85 Å
O ×4; neighbours 1 P at 1.57 Å
O ×4; neighbours 1 P at 1.57 Å
O ×4; neighbours 1 P at 1.57 Å
O ×4; neighbours 1 P at 1.57 Å
O ×4; neighbours 1 O at 1.20 Å
O ×4; neighbours 1 O at 1.20 Å
O ×4; neighbours 1 P at 1.47 Å, 1 Al at 1.94 Å
O ×4; neighbours 1 P at 1.47 Å, 1 Al at 1.94 Å
O ×4; neighbours 1 P at 1.48 Å, 1 Al at 1.89 Å
O ×4; neighbours 1 P at 1.48 Å, 1 Al at 1.88 Å
O ×4; neighbours 1 O at 1.18 Å
O ×4; neighbours 1 O at 1.17 Å
O ×4; neighbours 1 P at 1.51 Å, 1 Al at 1.83 Å
O ×4; neighbours 1 P at 1.50 Å, 1 Al at 1.83 Å
O ×4; neighbours 1 P at 1.46 Å, 1 Al at 1.91 Å
O ×4; neighbours 1 P at 1.47 Å, 1 Al at 1.90 Å
O ×4; neighbours 1 P at 1.55 Å
O ×4; neighbours 1 P at 1.54 Å
O ×4; neighbours 1 P at 1.45 Å
O ×4; neighbours 1 P at 1.45 Å
O ×4; neighbours 1 P at 1.56 Å
O ×4; neighbours 1 P at 1.56 Å
O ×4; neighbours 1 P at 1.50 Å, 1 Al at 1.83 Å
O ×4; neighbours 1 P at 1.50 Å, 1 Al at 1.83 Å
Volume 661.1 Å³ per formula unit, formation energy -1.526 eV/atom